# Crystal structures (computed, from a machine-learned potential, ±0.03 eV per atom)

### HgI2
Space group P4_2/nmc (No. 137), 6 atoms in the conventional cell, origin choice 2
Cell: a = 4.339 Å, c = 12.381 Å
Hg ×2 at 0.7500 0.2500 0.7500
I ×4 at 0.2500 0.2500 0.3917
Volume 116.5 Å³ per formula unit, formation energy −1.09 eV per formula unit

---

### HgI2
Space group Cmc2_1 (No. 36), 12 atoms in the conventional cell
Cell: a = 4.601 Å, b = 7.364 Å, c = 13.693 Å
Hg ×4 at 0.5000 0.8423 0.0013
I ×4 at 0.5000 0.9026 0.6353
I ×4 at 0.5000 0.4108 0.3666
Volume 116.0 Å³ per formula unit, formation energy −1.06 eV per formula unit

---

### HgI3
Space group Fmmm (No. 69), 16 atoms in the conventional cell
Cell: a = 5.779 Å, b = 7.377 Å, c = 13.841 Å
Hg ×4 at 0.5000 0.0000 0.5000
I ×8 at 0.7500 0.7500 0.2500
I ×4 at 0.0000 0.0000 0.5000
Volume 147.5 Å³ per formula unit, formation energy 0.09 eV per formula unit

---

### Rb2HgInI6
Space group Fm-3m (No. 225), 40 atoms in the conventional cell
Cell: a = 11.824 Å
Rb ×8 at 0.2500 0.2500 0.2500
In ×4 at 0.5000 0.0000 0.0000
Hg ×4 at 0.5000 0.0000 0.5000
I ×24 at 0.2474 0.0000 0.5000
Volume 413.3 Å³ per formula unit, formation energy −9.18 eV per formula unit

---

### KHgI3
Space group Pna2_1 (No. 33), 20 atoms in the conventional cell
Cell: a = 8.385 Å, b = 8.242 Å, c = 11.523 Å
K ×4 at 0.8822 0.0808 0.3582
Hg ×4 at 0.1766 0.3583 0.0170
I ×4 at 0.9474 0.3120 0.8516
I ×4 at 0.2223 0.1194 0.1776
I ×4 at 0.3082 0.6522 0.0567
Volume 199.1 Å³ per formula unit, formation energy −4.50 eV per formula unit

---

### KHgI3O
Space group P2_1 (No. 4), 24 atoms in the conventional cell
Cell: a = 7.242 Å, b = 13.183 Å, c = 8.681 Å, β = 92.35 °
K ×2 at 0.9191 0.6329 0.8783
K ×2 at 0.6012 0.0790 0.3739
Hg ×2 at 0.5863 0.3711 0.9282
Hg ×2 at 0.9422 0.8764 0.3837
I ×2 at 0.4950 0.1029 0.9057
I ×2 at 0.8544 0.5838 0.4334
I ×2 at 0.7388 0.8629 0.6312
I ×2 at 0.7433 0.3115 0.1969
I ×2 at 0.6945 0.3010 0.6430
I ×2 at 0.8160 0.8782 0.0758
O ×2 at 0.5936 0.5429 0.9021
O ×2 at 0.9825 0.0525 0.3842
Volume 207.0 Å³ per formula unit, formation energy −4.15 eV per formula unit

---

### K2HgSbI6
Space group Fm-3m (No. 225), 40 atoms in the conventional cell
Cell: a = 11.947 Å
K ×8 at 0.7500 0.2500 0.2500
Hg ×4 at 0.5000 0.5000 0.5000
Sb ×4 at 0.5000 0.5000 0.0000
I ×24 at 0.7485 0.0000 0.5000
Volume 426.4 Å³ per formula unit, formation energy −7.55 eV per formula unit

---

### K2HgScI6
Space group Fm-3m (No. 225), 40 atoms in the conventional cell
Cell: a = 11.856 Å
K ×8 at 0.2500 0.7500 0.7500
Sc ×4 at 0.5000 0.0000 0.0000
Hg ×4 at 0.0000 0.0000 0.0000
I ×24 at 0.7408 0.0000 0.0000
Volume 416.6 Å³ per formula unit, formation energy −11.29 eV per formula unit